## GaPO4 polymorphs (calculated, machine-learned potential, ±4 kJ/mol)

a) P3_121, 75.6 Å³ per formula unit, energy above the lowest 0.0 kJ/mol; a = 4.877 Å, c = 11.015 Å
   Ga (0.545, 0.545, 0.500): 4 O at 1.81 Å
   P (0.545, 0.545, 0.000): 4 O at 1.53 Å
   O (0.275, 0.408, 0.629): 1 P at 1.53 Å, 1 Ga at 1.82 Å
   O (0.408, 0.321, 0.892): 1 P at 1.53 Å, 1 Ga at 1.81 Å

b) C222_1, 81.9 Å³ per formula unit, energy above the lowest 6.9 kJ/mol; a = 6.913 Å, b = 6.945 Å, c = 6.825 Å
   Ga (0.818, 0.000, 0.000): 4 O at 1.81 Å
   P (0.500, 0.178, 0.250): 4 O at 1.53 Å
   O (0.525, 0.700, 0.565): 1 P at 1.53 Å, 1 Ga at 1.82 Å
   O (0.678, 0.948, 0.781): 1 P at 1.53 Å, 1 Ga at 1.81 Å

c) I-4, 87.9 Å³ per formula unit, energy above the lowest 7.5 kJ/mol; a = 4.879 Å, c = 7.385 Å
   Ga (0.500, 0.000, 0.250): 4 O at 1.81 Å
   P (0.000, 0.000, 0.500): 4 O at 1.53 Å
   O (0.137, 0.779, 0.616): 1 P at 1.53 Å, 1 Ga at 1.81 Å

---

## LiGaPO5 polymorphs (±1.2 kcal/mol)

a) P-1, 83.1 Å³ per formula unit, energy above the lowest 0.0 kcal/mol
   Li: 5 O at 1.96–2.29 Å
   Ga: 6 O at 1.90–1.99 Å
   P: 4 O at 1.52–1.55 Å
   O: 0 to 1 P at 1.52–1.55 Å, 1 to 2 Ga at 1.90–1.99 Å, 0 to 2 Li at 1.96–2.29 Å

b) P1, 92.1 Å³ per formula unit, energy above the lowest 24.2 kcal/mol
   Li: 4 O at 1.91–2.05 Å
   Ga: 5 O at 1.84–2.05 Å
   P: 4 O at 1.52–1.56 Å
   O: 0 to 1 P at 1.52–1.56 Å, 0 to 1 Li at 1.91–2.05 Å, 1 Ga at 1.84–2.05 Å

---

## Mixtures of solids and their lowest-energy products at 0 K

Ga2S3 + 3 Ca → 2 Ga + 3 CaS   -1007 ± 30 kJ/mol
HfI4 + SnI2: no products of lower energy found

---

## MgGa2S4 polymorphs (±1.1 kcal/mol)

1) C2/c, 143.7 Å³ per formula unit, energy above the lowest 0.0 kcal/mol; a = 12.672 Å, b = 22.504 Å, c = 6.381 Å, β = 108.7 °
   Mg: 6 S at 2.51–2.69 Å
   Ga: 4 S at 2.18–2.35 Å
   S: 1 to 3 Ga at 2.18–2.35 Å, 0 to 3 Mg at 2.51–2.69 Å

2) Fd-3m, 134.3 Å³ per formula unit, energy above the lowest 19.7 kcal/mol; a = 10.243 Å
   Mg: 4 S at 2.41 Å
   Ga: 6 S at 2.45 Å
   S: 1 Mg at 2.41 Å, 3 Ga at 2.45 Å

---

## Solid-state reactions, energies at 0 K

Ga2S3 + 2 ScF3 ⟶ 2 GaF3 + Sc2S3
Formation energies (kcal/mol): Ga2S3 -100.0; ScF3 -395.0; GaF3 -271.3; Sc2S3 -255.4.
ΔE = 2×(-271.3) + 1×(-255.4) − 1×(-100.0) − 2×(-395.0) ≈ 92 ± 7 kcal/mol

Rb2O + MgSe ⟶ Rb2Se + MgO
Formation energies (kcal/mol): Rb2O -77; MgSe -70; Rb2Se -86; MgO -144.
ΔE = 1×(-86) + 1×(-144) − 1×(-77) − 1×(-70) = -83 ± 3 kcal/mol

---

## Mixtures of solids and their lowest-energy products at 0 K

Ga2S3 + 2 Dy -> 2 Ga + Dy2S3
Formation energies (kcal/mol): Ga2S3 -100; Dy 0; Ga 0; Dy2S3 -276.
ΔE = 2×(0) + 1×(-276) − 1×(-100) − 2×(0) = -176 ± 6 kcal/mol

TiI4 + 2 Sr -> Ti + 2 SrI2
Formation energies (kcal/mol): TiI4 -93; Sr 0; Ti 0; SrI2 -136.
ΔE = 1×(0) + 2×(-136) − 1×(-93) − 2×(0) = -179 ± 3 kcal/mol

RuO2 + 2 Cd -> Ru + 2 CdO
Formation energies (kcal/mol): RuO2 -74.2; Cd 0.0; Ru 0.0; CdO -61.4.
ΔE = 1×(0.0) + 2×(-61.4) − 1×(-74.2) − 2×(0.0) ≈ -49 ± 2 kcal/mol